Crystal structures (calculated, ±3 kJ/mol per atom)

MoW3Se6S2
Space group P3m1 (No. 156), 12 atoms in the conventional cell
Cell: a = 3.244 Å, c = 34.707 Å
Mo ×1 at 0.0000 0.0000 0.0993; neighbours 6 S at 2.42 Å
W ×1 at 0.0000 0.0000 0.4677; neighbours 6 Se at 2.52 Å
W ×1 at 0.3333 0.6667 0.2804; neighbours 6 Se at 2.52 Å
W ×1 at 0.3333 0.6667 0.6556; neighbours 6 Se at 2.52 Å
Se ×1 at 0.0000 0.0000 0.3289; neighbours 3 W at 2.52 Å
Se ×1 at 0.0000 0.0000 0.7040; neighbours 3 W at 2.52 Å
Se ×1 at 0.3333 0.6667 0.4192; neighbours 3 W at 2.52 Å
Se ×1 at 0.3333 0.6667 0.5162; neighbours 3 W at 2.52 Å
Se ×1 at 0.0000 0.0000 0.2319; neighbours 3 W at 2.52 Å
Se ×1 at 0.0000 0.0000 0.6070; neighbours 3 W at 2.52 Å
S ×1 at 0.3333 0.6667 0.0551; neighbours 3 Mo at 2.42 Å
S ×1 at 0.3333 0.6667 0.1435; neighbours 3 Mo at 2.42 Å
Volume 316.3 Å³ per formula unit, formation energy -796 kJ/mol

MoW2Se2S4
Space group P3m1 (No. 156), 9 atoms in the conventional cell
Cell: a = 3.190 Å, c = 27.522 Å
Mo ×1 at 0.6667 0.3333 0.3444; neighbours 6 S at 2.41 Å
W ×1 at 0.3333 0.6667 0.1223; neighbours 6 S at 2.41 Å
W ×1 at 0.3333 0.6667 0.5742; neighbours 6 Se at 2.51 Å
Se ×1 at 0.6667 0.3333 0.5123; neighbours 3 W at 2.51 Å
Se ×1 at 0.6667 0.3333 0.6361; neighbours 3 W at 2.51 Å
S ×1 at 0.3333 0.6667 0.4007; neighbours 3 Mo at 2.41 Å
S ×1 at 0.6667 0.3333 0.0658; neighbours 3 W at 2.41 Å
S ×1 at 0.6667 0.3333 0.1788; neighbours 3 W at 2.41 Å
S ×1 at 0.3333 0.6667 0.2882; neighbours 3 Mo at 2.41 Å
Volume 242.6 Å³ per formula unit, formation energy -689 kJ/mol

Mo2WSe2S4
Space group P-6m2 (No. 187), 9 atoms in the conventional cell
Cell: a = 3.190 Å, c = 27.896 Å
Mo ×2 at 0.0000 0.0000 0.2732; neighbours 6 S at 2.41 Å
W ×1 at 0.3333 0.6667 0.5000; neighbours 6 Se at 2.51 Å
Se ×2 at 0.0000 0.0000 0.5611; neighbours 3 W at 2.51 Å
S ×2 at 0.3333 0.6667 0.2177; neighbours 3 Mo at 2.41 Å
S ×2 at 0.3333 0.6667 0.6712; neighbours 3 Mo at 2.41 Å
Volume 245.8 Å³ per formula unit, formation energy -707 kJ/mol

MoWSeS3
Space group P3m1 (No. 156), 12 atoms in the conventional cell
Cell: a = 3.179 Å, c = 33.850 Å
Mo ×1 at 0.6667 0.3333 0.0993; neighbours 6 S at 2.40 Å
Mo ×1 at 0.0000 0.0000 0.6553; neighbours 6 S at 2.40 Å
W ×1 at 0.6667 0.3333 0.4681; neighbours 6 Se at 2.51 Å
W ×1 at 0.0000 0.0000 0.2802; neighbours 6 S at 2.41 Å
Se ×1 at 0.0000 0.0000 0.4177; neighbours 3 W at 2.51 Å
Se ×1 at 0.0000 0.0000 0.5186; neighbours 3 W at 2.51 Å
S ×1 at 0.6667 0.3333 0.3263; neighbours 3 W at 2.41 Å
S ×1 at 0.6667 0.3333 0.7011; neighbours 3 Mo at 2.40 Å
S ×1 at 0.0000 0.0000 0.0534; neighbours 3 Mo at 2.40 Å
S ×1 at 0.0000 0.0000 0.1452; neighbours 3 Mo at 2.40 Å
S ×1 at 0.6667 0.3333 0.2342; neighbours 3 W at 2.41 Å
S ×1 at 0.6667 0.3333 0.6094; neighbours 3 Mo at 2.41 Å
Volume 148.2 Å³ per formula unit, formation energy -483 kJ/mol

MoW3Se2S6
Space group P3m1 (No. 156), 12 atoms in the conventional cell
Cell: a = 3.178 Å, c = 33.496 Å
Mo ×1 at 0.6667 0.3333 0.0961; neighbours 6 Se at 2.50 Å
W ×1 at 0.6667 0.3333 0.4686; neighbours 6 S at 2.41 Å
W ×1 at 0.0000 0.0000 0.2855; neighbours 6 S at 2.41 Å
W ×1 at 0.0000 0.0000 0.6527; neighbours 6 S at 2.41 Å
Se ×1 at 0.0000 0.0000 0.0455; neighbours 3 Mo at 2.50 Å
Se ×1 at 0.0000 0.0000 0.1469; neighbours 3 Mo at 2.50 Å
S ×1 at 0.6667 0.3333 0.3320; neighbours 3 W at 2.41 Å
S ×1 at 0.6667 0.3333 0.6992; neighbours 3 W at 2.41 Å
S ×1 at 0.0000 0.0000 0.4221; neighbours 3 W at 2.41 Å
S ×1 at 0.0000 0.0000 0.5152; neighbours 3 W at 2.41 Å
S ×1 at 0.6667 0.3333 0.2389; neighbours 3 W at 2.41 Å
S ×1 at 0.6667 0.3333 0.6061; neighbours 3 W at 2.41 Å
Volume 293.0 Å³ per formula unit, formation energy -966 kJ/mol

Mo3WSe6S2
Space group P3m1 (No. 156), 12 atoms in the conventional cell
Cell: a = 3.240 Å, c = 34.262 Å
Mo ×1 at 0.6667 0.3333 0.0963; neighbours 6 Se at 2.51 Å
Mo ×1 at 0.0000 0.0000 0.2852; neighbours 6 Se at 2.51 Å
Mo ×1 at 0.0000 0.0000 0.6528; neighbours 6 Se at 2.51 Å
W ×1 at 0.6667 0.3333 0.4686; neighbours 6 S at 2.42 Å
Se ×1 at 0.6667 0.3333 0.3341; neighbours 3 Mo at 2.51 Å
Se ×1 at 0.6667 0.3333 0.7017; neighbours 3 Mo at 2.51 Å
Se ×1 at 0.0000 0.0000 0.0474; neighbours 3 Mo at 2.51 Å
Se ×1 at 0.0000 0.0000 0.1453; neighbours 3 Mo at 2.51 Å
Se ×1 at 0.6667 0.3333 0.2362; neighbours 3 Mo at 2.51 Å
Se ×1 at 0.6667 0.3333 0.6038; neighbours 3 Mo at 2.51 Å
S ×1 at 0.0000 0.0000 0.4237; neighbours 3 W at 2.42 Å
S ×1 at 0.0000 0.0000 0.5136; neighbours 3 W at 2.42 Å
Volume 311.6 Å³ per formula unit, formation energy -887 kJ/mol

MoWSe2S2
Space group P3m1 (No. 156), 12 atoms in the conventional cell
Cell: a = 3.210 Å, c = 34.000 Å
Mo ×1 at 0.3333 0.6667 0.4651; neighbours 6 Se at 2.51 Å
Mo ×1 at 0.6667 0.3333 0.2801; neighbours 6 S at 2.41 Å
W ×1 at 0.3333 0.6667 0.1007; neighbours 6 S at 2.42 Å
W ×1 at 0.6667 0.3333 0.6571; neighbours 6 Se at 2.51 Å
Se ×1 at 0.3333 0.6667 0.7069; neighbours 3 W at 2.51 Å
Se ×1 at 0.6667 0.3333 0.4154; neighbours 3 Mo at 2.51 Å
Se ×1 at 0.6667 0.3333 0.5147; neighbours 3 Mo at 2.51 Å
Se ×1 at 0.3333 0.6667 0.6071; neighbours 3 W at 2.51 Å
S ×1 at 0.3333 0.6667 0.3255; neighbours 3 Mo at 2.41 Å
S ×1 at 0.6667 0.3333 0.0551; neighbours 3 W at 2.42 Å
S ×1 at 0.6667 0.3333 0.1463; neighbours 3 W at 2.42 Å
S ×1 at 0.3333 0.6667 0.2347; neighbours 3 Mo at 2.41 Å
Volume 151.7 Å³ per formula unit, formation energy -453 kJ/mol

MoWSe2S2
Space group P-3m1 (No. 164), 12 atoms in the conventional cell
Cell: a = 3.212 Å, c = 33.568 Å
Mo ×2 at 0.3333 0.6667 0.0904; neighbours 6 S at 2.41 Å
W ×2 at 0.3333 0.6667 0.7218; neighbours 6 Se at 2.51 Å
Se ×2 at 0.3333 0.6667 0.3287; neighbours 3 W at 2.51 Å
Se ×2 at 0.6667 0.3333 0.7723; neighbours 3 W at 2.51 Å
S ×2 at 0.3333 0.6667 0.9555; neighbours 3 Mo at 2.41 Å
S ×2 at 0.6667 0.3333 0.1364; neighbours 3 Mo at 2.41 Å
Volume 150.0 Å³ per formula unit, formation energy -443 kJ/mol

### Mo3WSe2S6
Space group P3m1 (No. 156), 12 atoms in the conventional cell
Cell: a = 3.178 Å, c = 33.376 Å
Mo ×1 at 0.0000 0.0000 0.0990; neighbours 6 S at 2.40 Å
Mo ×1 at 0.0000 0.0000 0.4659; neighbours 6 S at 2.40 Å
Mo ×1 at 0.3333 0.6667 0.6554; neighbours 6 Se at 2.50 Å
W ×1 at 0.3333 0.6667 0.2825; neighbours 6 S at 2.41 Å
Se ×1 at 0.0000 0.0000 0.7063; neighbours 3 Mo at 2.50 Å
Se ×1 at 0.0000 0.0000 0.6045; neighbours 3 Mo at 2.50 Å
S ×1 at 0.0000 0.0000 0.3293; neighbours 3 W at 2.41 Å
S ×1 at 0.3333 0.6667 0.0525; neighbours 3 Mo at 2.40 Å
S ×1 at 0.3333 0.6667 0.4194; neighbours 3 Mo at 2.40 Å
S ×1 at 0.3333 0.6667 0.1456; neighbours 3 Mo at 2.40 Å
S ×1 at 0.3333 0.6667 0.5125; neighbours 3 Mo at 2.40 Å
S ×1 at 0.0000 0.0000 0.2358; neighbours 3 W at 2.41 Å
Volume 291.9 Å³ per formula unit, formation energy -1002 kJ/mol

### Mo3WSe2S6
Space group P3m1 (No. 156), 12 atoms in the conventional cell
Cell: a = 3.179 Å, c = 33.355 Å
Mo ×1 at 0.0000 0.0000 0.0961; neighbours 6 Se at 2.50 Å
Mo ×1 at 0.0000 0.0000 0.4685; neighbours 6 S at 2.40 Å
Mo ×1 at 0.3333 0.6667 0.2857; neighbours 6 S at 2.40 Å
W ×1 at 0.3333 0.6667 0.6526; neighbours 6 S at 2.41 Å
Se ×1 at 0.3333 0.6667 0.0452; neighbours 3 Mo at 2.50 Å
Se ×1 at 0.3333 0.6667 0.1471; neighbours 3 Mo at 2.50 Å
S ×1 at 0.0000 0.0000 0.3322; neighbours 3 Mo at 2.40 Å
S ×1 at 0.0000 0.0000 0.6993; neighbours 3 W at 2.41 Å
S ×1 at 0.3333 0.6667 0.4220; neighbours 3 Mo at 2.40 Å
S ×1 at 0.3333 0.6667 0.5151; neighbours 3 Mo at 2.40 Å
S ×1 at 0.0000 0.0000 0.2391; neighbours 3 Mo at 2.40 Å
S ×1 at 0.0000 0.0000 0.6058; neighbours 3 W at 2.41 Å
Volume 291.9 Å³ per formula unit, formation energy -1003 kJ/mol